## Crystal structure (computed, machine-learned potential, ±0.03 eV/atom)

LiTaGeO5
Space group Cc (No. 9), 32 atoms in the conventional cell
Cell: a = 7.594 Å, b = 8.024 Å, c = 7.526 Å, β = 119.99 °
Li ×4 at 0.0004 0.3089 0.7028
Ta ×4 at 0.0005 0.9893 0.4896
Ge ×4 at 0.9998 0.3629 0.2592
O ×4 at 0.0021 0.2388 0.4491
O ×4 at 0.9942 0.2375 0.0678
O ×4 at 0.8016 0.4937 0.6534
O ×4 at 0.1988 0.4946 0.8479
O ×4 at 0.0015 0.0702 0.7493
Volume 99.3 Å³ per formula unit, formation energy -2.584 eV/atom